## Ternary fluorides from CuF2 and fluorides of the alkali metals (calculated, ±1.2 kcal/mol)

| element | reaction | reaction energy per formula unit formed (kcal/mol) | change in volume (%) |
| --- | --- | --- | --- |
| Li | 2 LiF + CuF2 = Li2CuF4 | 4 | 6.6 |
| Na | 2 NaF + CuF2 = Na2CuF4 | -6 | 1.4 |
| K | 2 KF + CuF2 = K2CuF4 | -14 | -1.1 |
| Rb | 2 RbF + CuF2 = Rb2CuF4 | -16 | -5.0 |
| Cs | 2 CsF + CuF2 = Cs2CuF4 | -17 | -7.5 |

* * *

## Ternary chlorides from EuCl3 and chlorides of the alkali metals (±6 kJ/mol)

| element | reaction | reaction energy per formula unit formed (kJ/mol) |
| --- | --- | --- |
| Na | 2 NaCl + EuCl3 -> Na2EuCl5 | 11 |
| K | 2 KCl + EuCl3 -> K2EuCl5 | -47 |
| Rb | 2 RbCl + EuCl3 -> Rb2EuCl5 | -56 |
| Cs | 2 CsCl + EuCl3 -> Cs2EuCl5 | -47 |

* * *

## Ternary fluorides from FeF3 and fluorides of the alkali metals (±1.3 kcal/mol)

Li: reaction 2 LiF + FeF3 = Li2FeF5; energy per formula unit of product 0 kcal/mol; change in volume 1.6 %. K: reaction 2 KF + FeF3 = K2FeF5; energy per formula unit of product -25 kcal/mol; change in volume -5.5 %. Rb: reaction 2 RbF + FeF3 = Rb2FeF5; energy per formula unit of product -30 kcal/mol; change in volume -6.6 %. Cs: reaction 2 CsF + FeF3 = Cs2FeF5; energy per formula unit of product -32 kcal/mol; change in volume -6.7 %.

* * *

## Ternary fluorides from FeF2 and fluorides of the alkali metals (±0.04 eV)

element  reaction             reaction energy per formula unit formed (eV)  change in volume (%)
Li       LiF + FeF2 = LiFeF3  0.12                                          5.9
Na       NaF + FeF2 = NaFeF3  -0.09                                         -0.8
K        KF + FeF2 = KFeF3    -0.44                                         -6.1
Rb       RbF + FeF2 = RbFeF3  -0.55                                         -10.7
Cs       CsF + FeF2 = CsFeF3  -0.47                                         -10.1

* * *

## Ternary fluorides from FeF3 and fluorides of the alkali metals (±1 kcal/mol)

| element | reaction | energy per formula unit of product (kcal/mol) |
| --- | --- | --- |
| Li | LiF + FeF3 = LiFeF4 | -1 |
| Na | NaF + FeF3 = NaFeF4 | -7 |
| K | KF + FeF3 = KFeF4 | -15 |
| Rb | RbF + FeF3 = RbFeF4 | -17 |
| Cs | CsF + FeF3 = CsFeF4 | -19 |

* * *

## Ternary oxides from Fe2O3 and oxides of the alkali metals (±0.12 eV)

| element | reaction | energy per formula unit of product (eV) |
| --- | --- | --- |
| Li | 3 Li2O + Fe2O3 = 2 Li3FeO3 | -0.26 |
| Na | 3 Na2O + Fe2O3 = 2 Na3FeO3 | -1.28 |
| K | 3 K2O + Fe2O3 = 2 K3FeO3 | -1.85 |
| Rb | 3 Rb2O + Fe2O3 = 2 Rb3FeO3 | -1.98 |
| Cs | 3 Cs2O + Fe2O3 = 2 Cs3FeO3 | -1.77 |